## Relaxed crystal structures (computed, ±0.03 eV/atom)

### Li2MnF4
Space group P2_1/c (No. 14), 28 atoms in the conventional cell
Cell: a = 5.808 Å, b = 5.607 Å, c = 10.221 Å, β = 104.31 °
Li ×4 at 0.6069 0.1972 0.8010
Li ×4 at 0.6888 0.8950 0.5557
Mn ×4 at 0.1092 0.8753 0.8796
F ×4 at 0.1324 0.1848 0.0023
F ×4 at 0.6397 0.4887 0.7174
F ×4 at 0.6302 0.1904 0.4736
F ×4 at 0.8430 0.0416 0.7250
Volume 80.6 Å³ per formula unit, formation energy −3.053 eV/atom

### LiMnF3
Space group P-1 (No. 2), 30 atoms in the conventional cell
Cell: a = 6.434 Å, b = 6.542 Å, c = 8.587 Å, α = 92.74 °, β = 105.85 °, γ = 96.63 °
Li ×2 at 0.5536 0.5335 0.2465
Li ×2 at 0.7793 0.6859 0.9906
Li ×2 at 0.9660 0.0977 0.7029
Mn ×2 at 0.8729 0.6003 0.6081
Mn ×2 at 0.5847 0.0879 0.3500
Mn ×2 at 0.2904 0.8136 0.9988
F ×2 at 0.2477 0.4406 0.2059
F ×2 at 0.5251 0.8015 0.2270
F ×2 at 0.7065 0.9420 0.5704
F ×2 at 0.6328 0.3945 0.4300
F ×2 at 0.4222 0.1297 0.0912
F ×2 at 0.7100 0.4727 0.1022
F ×2 at 0.9605 0.1727 0.9054
F ×2 at 0.1262 0.8616 0.7358
F ×2 at 0.9727 0.6740 0.4063
Volume 57.4 Å³ per formula unit, formation energy −3.010 eV/atom

### LiMnF3
Space group P2_1/c (No. 14), 40 atoms in the conventional cell
Cell: a = 7.687 Å, b = 9.927 Å, c = 6.691 Å, β = 113.30 °
Li ×4 at 0.8012 0.0119 0.1428
Li ×4 at 0.4755 0.7139 0.2486
Mn ×4 at 0.0249 0.2318 0.0118
Mn ×4 at 0.7180 0.4849 0.1342
F ×4 at 0.9429 0.6256 0.1934
F ×4 at 0.0058 0.8772 0.2815
F ×4 at 0.7584 0.1450 0.9167
F ×4 at 0.7204 0.6224 0.4032
F ×4 at 0.6929 0.0678 0.3203
F ×4 at 0.4792 0.3526 0.0252
Volume 58.6 Å³ per formula unit, formation energy −3.006 eV/atom

### Li3MnF6
Space group Cc (No. 9), 40 atoms in the conventional cell
Cell: a = 4.998 Å, b = 8.649 Å, c = 9.445 Å, β = 94.87 °
Li ×4 at 0.4701 0.8436 0.0517
Li ×4 at 0.0092 0.0037 0.7485
Li ×4 at 0.5228 0.8278 0.4471
Mn ×4 at 0.5007 0.8345 0.7505
F ×4 at 0.6489 0.9817 0.6315
F ×4 at 0.8180 0.8398 0.8624
F ×4 at 0.3457 0.9961 0.8748
F ×4 at 0.1817 0.8322 0.6392
F ×4 at 0.6386 0.6715 0.6221
F ×4 at 0.3659 0.6854 0.8720
Volume 101.7 Å³ per formula unit, formation energy −2.994 eV/atom